# Crystal structure (calculated, ±0.05 eV/atom)

### Zr2N
Space group P4_2/mnm (No. 136), 6 atoms in the conventional cell
Cell: a = 5.387 Å, c = 3.283 Å
Zr ×4 at 0.2959 0.2959 0.0000; neighbours 3 N at 2.25 Å
N ×2 at 0.0000 0.0000 0.0000; neighbours 6 Zr at 2.25 Å
Volume 47.6 Å³ per formula unit, formation energy -1.334 eV/atom
Same arrangement of atoms: ScI2, CaBr2, HoBr2, ScS2